# Relaxed crystal structures (calculated, ±0.07 eV/atom)

PuPt2Si2
Space group P4/nmm (No. 129), 10 atoms in the conventional cell, origin choice 2
Cell: a = 4.168 Å, c = 9.820 Å
Pu ×2 at 0.7500 0.7500 0.2547; neighbours 8 Si at 3.17 Å, 9 Pt at 3.18–3.61 Å, 4 Pu at 4.17 Å
Si ×2 at 0.2500 0.2500 0.1351; neighbours 5 Pt at 2.38–2.47 Å, 4 Pu at 3.17 Å
Si ×2 at 0.7500 0.2500 0.5000; neighbours 4 Pt at 2.41 Å, 4 Pu at 3.19 Å
Pt ×2 at 0.7500 0.2500 0.0000; neighbours 4 Si at 2.47 Å, 4 Pt at 2.95 Å, 4 Pu at 3.26 Å
Pt ×2 at 0.2500 0.2500 0.3775; neighbours 5 Si at 2.38–2.41 Å, 5 Pu at 3.18–3.61 Å
Volume 85.3 Å³ per formula unit, formation energy -0.974 eV/atom
Same arrangement of atoms: UAu2Al2, ErPt2Si2, YPt2Si2

IrN2
Space group Cm (No. 8), 12 atoms in the conventional cell
Cell: a = 5.303 Å, b = 2.814 Å, c = 12.148 Å, β = 90.95 °
Ir ×2 at 0.1792 0.5000 0.8576; neighbours 3 N at 1.98–2.01 Å
Ir ×2 at 0.3247 0.0000 0.1423; neighbours 3 N at 1.98–2.01 Å
N ×2 at 0.4983 0.5000 0.5452; neighbours 1 N at 1.10 Å
N ×2 at 0.4961 0.5000 0.4548; neighbours 1 N at 1.10 Å
N ×2 at 0.0044 0.0000 0.0558; neighbours 1 N at 1.36 Å, 3 Ir at 1.98–2.01 Å
N ×2 at 0.4995 0.5000 0.9441; neighbours 1 N at 1.36 Å, 3 Ir at 1.98–2.01 Å
Volume 45.3 Å³ per formula unit, formation energy 0.961 eV/atom